## Crystal structure (computed, ±0.03 eV/atom)

### Ba2Co5Pr3O15
Space group P1 (No. 1), 50 atoms in the conventional cell
Cell: a = 8.534 Å, b = 8.556 Å, c = 8.696 Å, α = 88.91 °, β = 65.63 °, γ = 77.95 °
Ba ×1 at 0.9984 0.1969 0.3967
Ba ×1 at 0.9958 0.4082 0.8047
Ba ×1 at 0.9972 0.5957 0.1958
Ba ×1 at 0.0009 0.8020 0.6043
Pr ×1 at 0.4987 0.9031 0.8027
Pr ×1 at 0.4991 0.5027 0.9975
Pr ×1 at 0.5005 0.6958 0.4040
Pr ×1 at 0.4964 0.3023 0.6093
Pr ×1 at 0.5091 0.0997 0.1998
Pr ×1 at 0.0157 0.9967 0.9877
Co ×1 at 0.2575 0.6501 0.7983
Co ×1 at 0.2496 0.2472 0.9989
Co ×1 at 0.2504 0.4442 0.4018
Co ×1 at 0.2562 0.0539 0.5965
Co ×1 at 0.2459 0.8488 0.2034
Co ×1 at 0.7503 0.5515 0.5998
Co ×1 at 0.7513 0.1499 0.8022
Co ×1 at 0.7466 0.3447 0.2000
Co ×1 at 0.7470 0.9518 0.3969
Co ×1 at 0.7420 0.7567 0.0069
O ×1 at 0.5038 0.5922 0.7049
O ×1 at 0.4915 0.1788 0.9005
O ×1 at 0.5085 0.3611 0.3212
O ×1 at 0.5043 0.0460 0.4808
O ×1 at 0.4958 0.8235 0.0901
O ×1 at 0.2678 0.7494 0.9834
O ×1 at 0.2788 0.3336 0.1816
O ×1 at 0.2736 0.5517 0.5983
O ×1 at 0.2673 0.1427 0.7918
O ×1 at 0.2756 0.9480 0.3988
O ×1 at 0.2914 0.8500 0.6885
O ×1 at 0.2788 0.4437 0.8905
O ×1 at 0.2865 0.6311 0.2872
O ×1 at 0.2380 0.2543 0.5066
O ×1 at 0.2349 0.0480 0.0833
O ×1 at 0.7263 0.6651 0.8190
O ×1 at 0.7178 0.2683 0.0149
O ×1 at 0.7290 0.4410 0.4042
O ×1 at 0.7324 0.0535 0.5959
O ×1 at 0.7173 0.8468 0.2184
O ×1 at 0.7045 0.7692 0.5150
O ×1 at 0.7331 0.3465 0.7122
O ×1 at 0.7023 0.5593 0.1219
O ×1 at 0.7826 0.1245 0.2503
O ×1 at 0.7495 0.9597 0.9186
O ×1 at 0.9880 0.5100 0.5005
O ×1 at 0.0114 0.0891 0.7201
O ×1 at 0.9982 0.3025 0.0872
O ×1 at 0.0004 0.8863 0.2982
O ×1 at 0.0021 0.7219 0.9089
Volume 282.0 Å³ per formula unit, formation energy -2.267 eV/atom